Crystal structures of YSeF (computed, from a machine-learned potential, ±0.5 kcal/mol)

a) Cmcm, 64.3 Å³ per formula unit, relative energy 0.5 kcal/mol; a = 5.581 Å, b = 11.348 Å, c = 4.060 Å
   Y: 3 F at 2.27–2.32 Å, 4 Se at 2.80–2.93 Å
   Se: 4 Y at 2.80–2.93 Å
   F: 3 Y at 2.27–2.32 Å

b) Pnma, 61.6 Å³ per formula unit, relative energy 7.2 kcal/mol; a = 7.597 Å, b = 5.677 Å, c = 5.710 Å
   Y: 2 F at 2.15 Å, 5 Se at 2.84–3.11 Å
   Se: 5 Y at 2.84–3.11 Å
   F: 2 Y at 2.15 Å

c) P2_1/m, 63.1 Å³ per formula unit, relative energy 0.0 kcal/mol; a = 9.952 Å, b = 4.056 Å, c = 12.928 Å, β = 104.8 °
   Y: 2 to 6 Se at 2.81–2.92 Å, 0 to 6 F at 2.26–2.40 Å
   Se: 4 Y at 2.81–2.92 Å
   F: 3 Y at 2.26–2.40 Å